# Relaxed crystal structure (calculated, from a machine-learned potential, ±0.7 kcal/mol per atom)

### Na5Zn2Ti2P5SO24
Space group P1 (No. 1), 117 atoms in the conventional cell
Cell: a = 8.698 Å, b = 8.702 Å, c = 21.329 Å, α = 89.75 °, β = 89.40 °, γ = 60.16 °
Na: neighbours 6 to 9 O at 2.23–3.04 Å
Ti: neighbours 6 O at 1.81–2.16 Å
Zn: neighbours 5 to 6 O at 1.92–2.33 Å
P: neighbours 4 O at 1.48–1.62 Å
S: neighbours 4 O at 1.44–1.51 Å
O: neighbours 0 to 1 S at 1.44–1.51 Å, 0 to 1 Zn at 1.92–2.33 Å, 0 to 3 Na at 2.23–3.04 Å, 0 to 1 P at 1.48–1.62 Å, 0 to 1 Ti at 1.81–2.16 Å
Volume 466.8 Å³ per formula unit, formation energy −2251 kcal/mol